Crystal structures (computed, ±5 kJ/mol per atom)

CrP4O12
Space group P2_1 (No. 4), 34 atoms in the conventional cell
Cell: a = 5.042 Å, b = 13.259 Å, c = 7.182 Å, β = 101.27 °
Cr ×2 at 0.4957 0.2307 0.4888; neighbours 6 O at 1.81–1.93 Å
P ×2 at 0.1155 0.1772 0.0915; neighbours 4 O at 1.44–1.61 Å
P ×2 at 0.0284 0.5944 0.5662; neighbours 4 O at 1.49–1.57 Å
P ×2 at 0.9787 0.8680 0.4510; neighbours 4 O at 1.50–1.57 Å
P ×2 at 0.7821 0.3269 0.8654; neighbours 4 O at 1.45–1.62 Å
O ×2 at 0.3032 0.6095 0.5197; neighbours 1 P at 1.50 Å, 1 Cr at 1.91 Å
O ×2 at 0.0396 0.3467 0.7661; neighbours 2 P at 1.57–1.62 Å
O ×2 at 0.9191 0.2738 0.0552; neighbours 2 P at 1.57–1.61 Å
O ×2 at 0.9522 0.1073 0.2146; neighbours 2 P at 1.57–1.61 Å
O ×2 at 0.9437 0.4822 0.5225; neighbours 2 P at 1.56 Å
O ×2 at 0.8470 0.6280 0.0805; neighbours 1 P at 1.44 Å
O ×2 at 0.8050 0.6569 0.4584; neighbours 1 P at 1.49 Å, 1 Cr at 1.90 Å
O ×2 at 0.7911 0.3104 0.4339; neighbours 1 P at 1.50 Å, 1 Cr at 1.93 Å
O ×2 at 0.7088 0.8534 0.5041; neighbours 1 P at 1.50 Å, 1 Cr at 1.93 Å
O ×2 at 0.6402 0.7194 0.7697; neighbours 1 P at 1.53 Å, 1 Cr at 1.85 Å
O ×2 at 0.6195 0.2430 0.7426; neighbours 1 P at 1.55 Å, 1 Cr at 1.81 Å
O ×2 at 0.6359 0.4182 0.8908; neighbours 1 P at 1.45 Å
Volume 235.4 Å³ per formula unit, formation energy -3682 kJ/mol

SrGa2
Space group P6/mmm (No. 191), 3 atoms in the conventional cell
Cell: a = 4.326 Å, c = 4.717 Å
Sr ×1 at 0.0000 0.0000 0.0000; neighbours 12 Ga at 3.44 Å, 8 Sr at 4.33–4.72 Å
Ga ×2 at 0.3333 0.6667 0.5000; neighbours 3 Ga at 2.50 Å, 6 Sr at 3.44 Å
Volume 76.4 Å³ per formula unit, formation energy -158 kJ/mol
Same arrangement of atoms: LuB2, HfB2, EuSi2, CaSi2